Polymorphs of MgYb5 (computed, ±0.9 kcal/mol)

A) C2/m, 217.8 Å³ per formula unit, energy above the lowest 0.0 kcal/mol
   Yb: 2 Mg at 3.41 Å, 11 Yb at 3.61–4.56 Å
   Yb: 2 Mg at 3.50 Å, 12 Yb at 3.70–4.56 Å
   Yb: 12 Yb at 3.61–4.22 Å
   Mg: 8 Yb at 3.41–3.50 Å

B) P-62m, 216.8 Å³ per formula unit, energy above the lowest 1.5 kcal/mol
   Yb: 9 Yb at 3.72 Å, 3 Mg at 3.72 Å
   Yb: 10 Yb at 3.61–3.77 Å, 2 Mg at 3.67 Å
   Mg: 12 Yb at 3.67–3.72 Å

C) Amm2, 217.0 Å³ per formula unit, energy above the lowest 1.7 kcal/mol
   Yb: 12 Yb at 3.71–3.81 Å
   Yb: 8 Yb at 3.60–3.80 Å, 4 Mg at 3.67 Å
   Yb: 10 Yb at 3.60–3.80 Å, 2 Mg at 3.71 Å
   Yb: 2 Mg at 3.58 Å, 10 Yb at 3.70–3.92 Å
   Yb: 2 Mg at 3.57 Å, 10 Yb at 3.66–3.92 Å
   Mg: 10 Yb at 3.57–3.71 Å

D) R32, 217.1 Å³ per formula unit, energy above the lowest 2.1 kcal/mol
   Yb: 10 Yb at 3.68–3.80 Å, 2 Mg at 3.69 Å
   Yb: 9 Yb at 3.71 Å, 3 Mg at 3.72 Å
   Mg: 12 Yb at 3.69–3.72 Å

Crystal structures (±1.2 kcal/mol per atom)

Mg3Yb
Space group Fm-3m (No. 225), 16 atoms in the conventional cell
Cell: a = 7.412 Å
Yb ×4 at 0.0000 0.0000 0.0000; neighbours 14 Mg at 3.21–3.71 Å
Mg ×8 at 0.2500 0.7500 0.7500; neighbours 4 Mg at 3.21 Å, 4 Yb at 3.21 Å
Mg ×4 at 0.0000 0.0000 0.5000; neighbours 8 Mg at 3.21 Å, 6 Yb at 3.71 Å
Volume 101.8 Å³ per formula unit, formation energy -4 kcal/mol

---

KCrCPO7
Space group P-1 (No. 2), 22 atoms in the conventional cell
Cell: a = 4.897 Å, b = 6.058 Å, c = 9.311 Å, α = 87.17 °, β = 80.81 °, γ = 84.98 °
K ×2 at 0.3976 0.2373 0.1686; neighbours 10 O at 2.72–3.38 Å
Cr ×2 at 0.7641 0.7567 0.3442; neighbours 6 O at 1.86–1.97 Å
P ×2 at 0.8026 0.2443 0.4379; neighbours 4 O at 1.52–1.55 Å
C ×2 at 0.9566 0.7311 0.0973; neighbours 3 O at 1.22–1.34 Å
O ×2 at 0.9248 0.2687 0.0280; neighbours 1 C at 1.22 Å, 2 K at 2.72–2.82 Å
O ×2 at 0.6933 0.7856 0.1419; neighbours 1 C at 1.31 Å, 1 Cr at 1.97 Å, 2 K at 2.98–3.01 Å
O ×2 at 0.0820 0.6740 0.2135; neighbours 1 C at 1.34 Å, 1 Cr at 1.86 Å, 1 K at 2.96 Å
O ×2 at 0.8251 0.0579 0.3280; neighbours 1 P at 1.55 Å, 1 Cr at 1.87 Å, 2 K at 2.86–3.21 Å
O ×2 at 0.6873 0.4495 0.3596; neighbours 1 P at 1.52 Å, 1 Cr at 1.92 Å, 1 K at 2.86 Å
O ×2 at 0.3941 0.8202 0.4237; neighbours 1 P at 1.54 Å, 1 Cr at 1.86 Å, 1 K at 3.38 Å
O ×2 at 0.0900 0.2718 0.4743; neighbours 1 P at 1.52 Å, 1 Cr at 1.93 Å, 1 K at 3.01 Å
Volume 135.7 Å³ per formula unit, formation energy -531 kcal/mol

---

Mg14CdBi
Space group Amm2 (No. 38), 32 atoms in the conventional cell
Cell: a = 10.330 Å, b = 6.495 Å, c = 10.924 Å
Mg ×2 at 0.0000 0.5000 0.6648; neighbours 12 Mg at 3.17–3.25 Å
Mg ×2 at 0.0000 0.0000 0.6641; neighbours 12 Mg at 3.16–3.25 Å
Mg ×4 at 0.5000 0.2500 0.9151; neighbours 2 Cd at 3.14–3.21 Å, 8 Mg at 3.16–3.25 Å, 2 Bi at 3.16–3.20 Å
Mg ×4 at 0.0000 0.2510 0.9153; neighbours 12 Mg at 3.14–3.26 Å
Mg ×8 at 0.2505 0.2449 0.0835; neighbours 10 Mg at 3.14–3.31 Å, 1 Cd at 3.17 Å, 1 Bi at 3.20 Å
Mg ×4 at 0.2524 0.5000 0.8341; neighbours 1 Cd at 3.13 Å, 11 Mg at 3.16–3.25 Å
Mg ×4 at 0.2456 0.0000 0.8360; neighbours 11 Mg at 3.14–3.25 Å, 1 Bi at 3.21 Å
Cd ×2 at 0.5000 0.5000 0.6687; neighbours 10 Mg at 3.13–3.21 Å, 2 Bi at 3.25 Å
Bi ×2 at 0.5000 0.0000 0.6673; neighbours 10 Mg at 3.16–3.21 Å, 2 Cd at 3.25 Å
Volume 366.5 Å³ per formula unit, formation energy -8 kcal/mol

---

Al2H11P3O13
Space group P2_1 (No. 4), 58 atoms in the conventional cell
Cell: a = 7.551 Å, b = 9.885 Å, c = 8.016 Å, β = 111.35 °
Al ×2 at 0.0633 0.1471 0.0232; neighbours 6 O at 1.85–1.95 Å
Al ×2 at 0.5890 0.4210 0.3748; neighbours 6 O at 1.84–2.00 Å
P ×2 at 0.2509 0.4214 0.9959; neighbours 1 H at 1.39 Å, 3 O at 1.51 Å
P ×2 at 0.5450 0.6226 0.6565; neighbours 1 H at 1.39 Å, 3 O at 1.51 Å
P ×2 at 0.2212 0.8681 0.9185; neighbours 1 H at 1.39 Å, 3 O at 1.51 Å
H ×2 at 0.4656 0.6028 0.7858; neighbours 1 P at 1.39 Å
H ×2 at 0.2721 0.1772 0.6051; neighbours 1 O at 0.98 Å
H ×2 at 0.3541 0.8251 0.0817; neighbours 1 P at 1.39 Å
H ×2 at 0.7263 0.5964 0.2250; neighbours 1 O at 0.98 Å
H ×2 at 0.2404 0.5972 0.2466; neighbours 1 O at 0.97 Å
H ×2 at 0.6238 0.9531 0.0892; neighbours 1 P at 1.39 Å
H ×2 at 0.9542 0.3861 0.5412; neighbours 1 O at 0.99 Å
H ×2 at 0.8910 0.8072 0.6326; neighbours 1 O at 0.98 Å
H ×2 at 0.8757 0.4731 0.6651; neighbours 1 O at 0.98 Å
H ×2 at 0.8365 0.2370 0.7042; neighbours 1 O at 0.97 Å
H ×2 at 0.2637 0.3914 0.5079; neighbours 1 O at 0.97 Å
O ×2 at 0.6723 0.5990 0.3191; neighbours 2 H at 0.98 Å, 1 Al at 1.97 Å
O ×2 at 0.7595 0.6263 0.7469; neighbours 1 P at 1.52 Å, 1 Al at 1.85 Å
O ×2 at 0.9174 0.0158 0.0799; neighbours 1 P at 1.51 Å, 1 Al at 1.86 Å
O ×2 at 0.2012 0.2745 0.9502; neighbours 1 P at 1.51 Å, 1 Al at 1.86 Å
O ×2 at 0.1355 0.6616 0.2128; neighbours 2 H at 0.97 Å, 1 Al at 1.95 Å
O ×2 at 0.1889 0.0187 0.9324; neighbours 1 P at 1.52 Å, 1 Al at 1.88 Å
O ×2 at 0.8418 0.4030 0.5730; neighbours 2 H at 0.98 Å, 1 Al at 2.00 Å
O ×2 at 0.1555 0.3328 0.4936; neighbours 2 H at 0.97 Å
O ×2 at 0.5107 0.0007 0.4685; neighbours 1 P at 1.53 Å, 1 Al at 1.86 Å
O ×2 at 0.9568 0.2851 0.1178; neighbours 1 P at 1.51 Å, 1 Al at 1.88 Å
O ×2 at 0.6473 0.9481 0.8045; neighbours 1 P at 1.52 Å, 1 Al at 1.86 Å
O ×2 at 0.5359 0.2519 0.4429; neighbours 1 P at 1.51 Å, 1 Al at 1.85 Å
O ×2 at 0.6935 0.3442 0.2232; neighbours 1 P at 1.51 Å, 1 Al at 1.84 Å
Volume 278.6 Å³ per formula unit, formation energy -1235 kcal/mol

---

SnTa2Re2Se8
Space group Cm (No. 8), 26 atoms in the conventional cell
Cell: a = 5.880 Å, b = 3.399 Å, c = 27.246 Å, β = 90.26 °
Ta ×2 at 0.7016 0.0000 0.5859; neighbours 6 Se at 2.57 Å
Ta ×2 at 0.6875 0.0000 0.1382; neighbours 6 Se at 2.58 Å
Re ×2 at 0.6825 0.0000 0.9144; neighbours 6 Se at 2.51 Å
Re ×2 at 0.6945 0.0000 0.3626; neighbours 6 Se at 2.51 Å
Sn ×2 at 0.3711 0.0000 0.7475; neighbours 3 Se at 2.74–3.52 Å
Se ×2 at 0.3694 0.0000 0.6470; neighbours 3 Ta at 2.57 Å, 1 Sn at 2.74 Å
Se ×2 at 0.3554 0.0000 0.1996; neighbours 3 Ta at 2.58 Å
Se ×2 at 0.0146 0.0000 0.8563; neighbours 3 Re at 2.52 Å, 2 Sn at 3.52 Å
Se ×2 at 0.0266 0.0000 0.3051; neighbours 3 Re at 2.51 Å
Se ×2 at 0.0171 0.0000 0.9717; neighbours 3 Re at 2.51 Å
Se ×2 at 0.0292 0.0000 0.4201; neighbours 3 Re at 2.51 Å
Se ×2 at 0.3669 0.0000 0.5247; neighbours 3 Ta at 2.57 Å
Se ×2 at 0.3528 0.0000 0.0768; neighbours 3 Ta at 2.58 Å
Volume 272.3 Å³ per formula unit, formation energy -151 kcal/mol

---

Pa
Space group Fm-3m (No. 225), 4 atoms in the conventional cell
Cell: a = 4.675 Å
Pa ×4 at 0.0000 0.0000 0.0000; neighbours 18 Pa at 3.31–4.68 Å
Volume 25.6 Å³ per formula unit, formation energy 1 kcal/mol

---

Cr3Co
Space group Cmcm (No. 63), 16 atoms in the conventional cell
Cell: a = 5.722 Å, b = 8.140 Å, c = 4.068 Å
Cr ×8 at 0.2485 0.1229 0.2500; neighbours 4 Co at 2.47–2.50 Å, 10 Cr at 2.48–2.90 Å
Cr ×4 at 0.5000 0.3711 0.2500; neighbours 10 Cr at 2.48–2.92 Å, 4 Co at 2.86 Å
Co ×4 at 0.5000 0.1238 0.7500; neighbours 12 Cr at 2.47–2.86 Å, 2 Co at 2.86 Å
Volume 47.4 Å³ per formula unit, formation energy 12 kcal/mol

---

Na7Ba14CaN6
Space group R-3c (No. 167), 168 atoms in the conventional cell
Cell: a = 11.291 Å, c = 62.811 Å
Ba ×36 at 0.0137 0.7389 0.1201; neighbours 1 N at 2.47 Å, 4 Ba at 4.08–4.15 Å, 4 Na at 4.12–4.43 Å
Ba ×12 at 0.3333 0.6667 0.2193; neighbours 3 N at 2.76 Å, 1 Ca at 3.31 Å, 6 Ba at 3.80–4.10 Å, 3 Na at 4.46 Å
Ba ×36 at 0.0388 0.4228 0.1493; neighbours 3 N at 2.74–2.76 Å, 1 Ca at 3.27 Å, 6 Ba at 3.77–4.15 Å, 4 Na at 3.99–4.67 Å
Na ×12 at 0.3333 0.6667 0.3313; neighbours 1 Na at 3.59 Å, 9 Ba at 3.99–4.67 Å
Na ×18 at 0.7078 0.0000 0.2500; neighbours 2 Na at 3.74 Å, 8 Ba at 4.16–4.46 Å
Na ×12 at 0.0000 0.0000 0.2219; neighbours 5 Na at 3.53–3.74 Å, 6 Ba at 4.32–4.48 Å
Ca ×6 at 0.0000 0.0000 0.0000; neighbours 6 N at 2.55 Å, 8 Ba at 3.27–3.31 Å
N ×36 at 0.0351 0.8362 0.0236; neighbours 5 Ba at 2.47–2.76 Å, 1 Ca at 2.55 Å
Volume 1155.8 Å³ per formula unit, formation energy -243 kcal/mol

Nitrides of Yb (±1.2 kcal/mol per atom of the compound)

{"compound": "Yb3N2", "N per Yb": "0.67", "formation energy per Yb (kcal/mol)": "-39", "formation energy per N (kcal/mol)": "-58"}
{"compound": "YbN2", "N per Yb": "2.00", "formation energy per Yb (kcal/mol)": "-39", "formation energy per N (kcal/mol)": "-20"}

Yb3N2 + 2 N2 → 3 YbN2: -1 ± 17 kcal/mol, or 0 per N

Polymorphs of Na3Yb (±7 meV/atom)

1) Fm-3m, 158.1 Å³ per formula unit, energy above the lowest 7 meV/atom
   Na: 4 Yb at 3.72 Å, 4 Na at 3.72 Å
   Na: 8 Na at 3.72 Å, 6 Yb at 4.29 Å
   Yb: 14 Na at 3.72–4.29 Å

2) P6_3/mmc, 157.4 Å³ per formula unit, energy above the lowest 0 meV/atom
   Na: 8 Na at 3.75–3.91 Å, 4 Yb at 3.83 Å
   Yb: 12 Na at 3.83 Å

3) Pm-3m, 158.3 Å³ per formula unit, energy above the lowest 2 meV/atom
   Na: 8 Na at 3.82 Å, 4 Yb at 3.82 Å
   Yb: 12 Na at 3.82 Å

Polymorphs of Ba2MgYbNbO6 (±7 kJ/mol)

a) Immm, 164.0 Å³ per formula unit, energy above the lowest 51.7 kJ/mol
   Ba: 12 O at 2.85–3.45 Å
   Yb: 6 O at 2.14–2.38 Å
   Mg: 4 O at 1.98 Å
   Nb: 6 O at 2.11–2.19 Å
   O: 1 Mg at 1.98 Å, 1 Nb at 2.11 Å, 1 Yb at 2.14 Å, 4 Ba at 2.85–3.45 Å
   O: 1 Nb at 2.19 Å, 1 Yb at 2.38 Å, 4 Ba at 2.97–3.13 Å

b) R3m, 181.2 Å³ per formula unit, energy above the lowest 0.0 kJ/mol
   Ba: 9 O at 2.53–3.04 Å
   Ba: 9 O at 2.79–2.97 Å
   Yb: 6 O at 2.45–2.58 Å
   Mg: 3 O at 1.93 Å
   Nb: 6 O at 1.88–2.24 Å
   O: 1 Nb at 1.88 Å, 1 Yb at 2.45 Å, 3 Ba at 2.79–3.04 Å
   O: 1 Mg at 1.93 Å, 1 Nb at 2.24 Å, 3 Ba at 2.53–2.97 Å, 1 Yb at 2.58 Å

Polymorphs of Yb3Nb (±0.6 kcal/mol)

a) I4/mmm, 104.4 Å³ per formula unit, energy above the lowest 1.7 kcal/mol; a = 4.733 Å, c = 9.324 Å
   Yb (0.500, 0.000, 0.750): 4 Nb at 3.32 Å, 10 Yb at 3.32–4.66 Å
   Yb (0.000, 0.000, 0.500): 8 Yb at 3.32 Å, 4 Nb at 3.35 Å
   Nb (0.500, 0.500, 0.500): 12 Yb at 3.32–3.35 Å

b) P6_3/mmc, 105.5 Å³ per formula unit, energy above the lowest 0.0 kcal/mol; a = 6.775 Å, c = 5.306 Å
   Yb (0.174, 0.349, 0.250): 12 Yb at 3.23–4.66 Å, 4 Nb at 3.24–3.39 Å
   Nb (0.333, 0.667, 0.750): 12 Yb at 3.24–3.39 Å